# Crystal structure (computed, from a machine-learned potential, ±3 kJ/mol per atom)

### EuClO
Space group P4/nmm (No. 129), 6 atoms in the conventional cell, origin choice 2
Cell: a = 3.928 Å, c = 6.700 Å
Eu ×2 at 0.7500 0.7500 0.1728; neighbours 4 O at 2.28 Å, 6 Cl at 3.06–3.64 Å
Cl ×2 at 0.7500 0.7500 0.6293; neighbours 6 Eu at 3.06–3.64 Å
O ×2 at 0.7500 0.2500 0.0000; neighbours 4 Eu at 2.28 Å
Volume 51.7 Å³ per formula unit, formation energy −910 kJ/mol